Relaxed crystal structures (computed, ±1.2 kcal/mol per atom)

Y2PS
Space group R-3m (No. 166), 12 atoms in the conventional cell
Cell: a = 3.935 Å, c = 19.269 Å
Y ×6 at 0.6667 0.3333 0.0860; neighbours 3 P at 2.75 Å, 3 S at 2.81 Å
P ×3 at 0.3333 0.6667 0.1667; neighbours 6 Y at 2.75 Å
S ×3 at 0.0000 0.0000 0.0000; neighbours 6 Y at 2.81 Å
Volume 86.1 Å³ per formula unit, formation energy -198 kcal/mol
Same arrangement of atoms: NaPrSe2, YbPrO2, Nb2CN, LiHoSe2

Li13Zn11Ge12
Space group Cm (No. 8), 72 atoms in the conventional cell
Cell: a = 7.336 Å, b = 4.234 Å, c = 37.862 Å, β = 93.71 °
Li ×2 at 0.8646 0.0000 0.2176; neighbours 6 Zn at 2.65–2.74 Å, 2 Li at 2.80–2.97 Å, 6 Ge at 2.91–3.07 Å
Li ×2 at 0.9503 0.0000 0.4654; neighbours 3 Ge at 2.75 Å, 6 Zn at 2.76–3.12 Å
Li ×2 at 0.0522 0.0000 0.7846; neighbours 6 Zn at 2.71–2.83 Å, 6 Ge at 2.92–3.04 Å, 2 Li at 3.07 Å
Li ×2 at 0.6317 0.5000 0.0275; neighbours 5 Li at 2.62–2.95 Å, 3 Zn at 2.64 Å, 6 Ge at 2.93–2.99 Å
Li ×2 at 0.7899 0.0000 0.0023; neighbours 4 Ge at 2.53–2.67 Å, 6 Li at 2.62–3.16 Å
Li ×2 at 0.8922 0.0000 0.2963; neighbours 3 Zn at 2.75 Å, 6 Ge at 2.81–3.09 Å, 2 Li at 2.97–3.19 Å
Li ×2 at 0.9988 0.0000 0.6205; neighbours 6 Ge at 2.74–2.76 Å, 3 Zn at 3.10 Å, 1 Li at 3.13 Å
Li ×2 at 0.0786 0.0000 0.8661; neighbours 6 Ge at 2.76 Å, 2 Li at 3.08–3.15 Å, 6 Zn at 3.10–3.12 Å
Li ×2 at 0.6578 0.5000 0.1053; neighbours 3 Ge at 2.73 Å, 4 Li at 2.83–2.94 Å, 4 Zn at 3.00–3.12 Å
Li ×2 at 0.8384 0.0000 0.1434; neighbours 4 Ge at 2.62–2.66 Å, 4 Li at 2.80–2.84 Å, 3 Zn at 2.90 Å
Li ×2 at 0.9213 0.0000 0.3806; neighbours 6 Ge at 2.73–2.77 Å, 6 Zn at 3.10 Å, 1 Li at 3.19 Å
Li ×2 at 0.0260 0.0000 0.7035; neighbours 6 Zn at 2.73–2.95 Å, 6 Ge at 2.85–3.07 Å, 2 Li at 3.07–3.13 Å
Li ×2 at 0.1059 0.0000 0.9495; neighbours 3 Zn at 2.73 Å, 6 Ge at 2.78–3.08 Å, 5 Li at 2.95–3.16 Å
Zn ×2 at 0.6862 0.5000 0.1847; neighbours 4 Ge at 2.52–2.82 Å, 7 Li at 2.74–3.00 Å
Zn ×2 at 0.7718 0.5000 0.4312; neighbours 4 Ge at 2.54–2.56 Å, 6 Li at 2.76–3.11 Å
Zn ×2 at 0.8488 0.5000 0.6711; neighbours 4 Ge at 2.53–2.69 Å, 6 Li at 2.73–3.10 Å
Zn ×2 at 0.4287 0.0000 0.9173; neighbours 4 Ge at 2.53 Å, 6 Li at 2.73–3.12 Å
Zn ×2 at 0.7371 0.5000 0.3295; neighbours 4 Ge at 2.52–2.66 Å, 6 Li at 2.75–3.12 Å
Zn ×2 at 0.8142 0.5000 0.5658; neighbours 4 Ge at 2.53–2.59 Å
Zn ×2 at 0.3955 0.0000 0.8156; neighbours 4 Ge at 2.52–2.77 Å, 6 Li at 2.71–3.10 Å
Zn ×2 at 0.9738 0.5000 0.0541; neighbours 4 Ge at 2.55–2.63 Å, 6 Li at 2.64–3.12 Å
Zn ×2 at 0.0407 0.5000 0.2446; neighbours 4 Ge at 2.51–2.87 Å, 3 Li at 2.65 Å
Zn ×2 at 0.1340 0.5000 0.5166; neighbours 4 Ge at 2.53–2.70 Å, 3 Li at 3.12 Å
Zn ×2 at 0.2069 0.5000 0.7471; neighbours 3 Ge at 2.45 Å, 6 Li at 2.82–2.95 Å
Ge ×2 at 0.0140 0.5000 0.1686; neighbours 4 Zn at 2.52–2.87 Å, 6 Li at 2.62–3.07 Å
Ge ×2 at 0.0990 0.5000 0.4129; neighbours 1 Ge at 2.53 Å, 3 Zn at 2.54 Å, 3 Li at 2.73 Å
Ge ×2 at 0.1766 0.5000 0.6541; neighbours 1 Ge at 2.50 Å, 3 Zn at 2.53 Å, 6 Li at 2.75–3.07 Å
Ge ×2 at 0.2564 0.5000 0.9000; neighbours 3 Zn at 2.53 Å, 1 Ge at 2.56 Å, 6 Li at 2.76–3.08 Å
Ge ×2 at 0.0761 0.5000 0.3461; neighbours 3 Zn at 2.52 Å, 1 Ge at 2.53 Å, 6 Li at 2.77–3.09 Å
Ge ×2 at 0.1548 0.5000 0.5880; neighbours 1 Ge at 2.50 Å, 4 Zn at 2.58–2.70 Å, 3 Li at 2.74 Å
Ge ×2 at 0.2343 0.5000 0.8322; neighbours 3 Zn at 2.52 Å, 1 Ge at 2.56 Å, 6 Li at 2.76–3.04 Å
Ge ×2 at 0.8134 0.0000 0.0729; neighbours 3 Zn at 2.55 Å, 8 Li at 2.66–2.99 Å
Ge ×2 at 0.7125 0.5000 0.2592; neighbours 5 Zn at 2.51–2.82 Å, 6 Li at 2.81–2.91 Å
Ge ×2 at 0.7948 0.5000 0.4989; neighbours 5 Zn at 2.53–2.56 Å, 3 Li at 2.75 Å
Ge ×2 at 0.8719 0.5000 0.7422; neighbours 5 Zn at 2.45–2.77 Å, 6 Li at 2.85–2.93 Å
Ge ×2 at 0.4507 0.0000 0.9846; neighbours 9 Li at 2.53–2.93 Å, 2 Zn at 2.54–2.63 Å
Volume 586.7 Å³ per formula unit, formation energy -179 kcal/mol

CeRhZn
Space group Pnma (No. 62), 24 atoms in the conventional cell
Cell: a = 7.343 Å, b = 3.954 Å, c = 16.233 Å
Ce ×4 at 0.6716 0.7500 0.0594; neighbours 6 Rh at 2.88–4.23 Å, 6 Zn at 3.08–3.44 Å, 6 Ce at 3.74–3.95 Å
Ce ×4 at 0.0524 0.7500 0.2159; neighbours 6 Rh at 2.85–4.21 Å, 6 Zn at 3.19–3.29 Å, 6 Ce at 3.75–3.95 Å
Zn ×4 at 0.1196 0.7500 0.6512; neighbours 4 Rh at 2.62–2.81 Å, 7 Ce at 3.19–3.44 Å
Zn ×4 at 0.5025 0.2500 0.4401; neighbours 4 Rh at 2.67–2.73 Å, 2 Zn at 2.77 Å, 5 Ce at 3.08–3.23 Å
Rh ×4 at 0.7528 0.2500 0.9356; neighbours 5 Zn at 2.62–2.73 Å, 6 Ce at 2.85–4.23 Å
Rh ×4 at 0.2560 0.2500 0.3149; neighbours 3 Zn at 2.72–2.81 Å, 6 Ce at 2.91–2.98 Å
Volume 58.9 Å³ per formula unit, formation energy -48 kcal/mol